Crystal structures (computed, ±0.05 eV/atom)

### Cu3La4MoO12
Space group P2_1/m (No. 11), 40 atoms in the conventional cell
Cell: a = 6.845 Å, b = 10.914 Å, c = 7.910 Å, β = 90.06 °
La ×4; neighbours 8 O at 2.39–2.79 Å
La ×4; neighbours 8 O at 2.43–2.78 Å
Cu ×2; neighbours 3 O at 1.83–1.97 Å
Cu ×2; neighbours 3 O at 1.84–1.97 Å
Cu ×2; neighbours 3 O at 1.84–1.97 Å
Mo ×2; neighbours 5 O at 1.81–1.90 Å
O ×2; neighbours 1 Mo at 1.82 Å, 2 La at 2.77 Å
O ×4; neighbours 1 Mo at 1.90 Å, 3 La at 2.48 Å
O ×4; neighbours 1 Cu at 1.84 Å, 3 La at 2.43–2.48 Å
O ×4; neighbours 1 Cu at 1.84 Å, 3 La at 2.39–2.48 Å
O ×4; neighbours 1 Cu at 1.83 Å, 3 La at 2.41–2.46 Å
O ×2; neighbours 1 Mo at 1.82 Å, 2 La at 2.79 Å
O ×2; neighbours 1 Mo at 1.81 Å, 2 La at 2.78 Å
O ×2; neighbours 3 Cu at 1.97 Å, 2 La at 2.73 Å
Volume 295.4 Å³ per formula unit, formation energy -2.586 eV/atom

---

### LiBaAs
Space group P-6m2 (No. 187), 3 atoms in the conventional cell
Cell: a = 4.493 Å, c = 4.541 Å
Ba ×1; neighbours 6 As at 3.45 Å, 6 Li at 3.45 Å, 8 Ba at 4.49–4.54 Å
Li ×1; neighbours 3 As at 2.59 Å, 6 Ba at 3.45 Å
As ×1; neighbours 3 Li at 2.59 Å, 6 Ba at 3.45 Å
Volume 79.4 Å³ per formula unit, formation energy -1.121 eV/atom
Same arrangement of atoms: SmPtP, UCuSi, GdCuSi, LaCuSi

---

### Ca5Nb5O17
Space group P2_1/c (No. 14), 108 atoms in the conventional cell
Cell: a = 7.721 Å, b = 5.466 Å, c = 32.156 Å, β = 96.98 °
Ca ×4; neighbours 8 O at 2.40–2.93 Å
Ca ×4; neighbours 9 O at 2.35–3.12 Å
Ca ×4; neighbours 7 O at 2.30–2.49 Å
Ca ×4; neighbours 8 O at 2.33–2.54 Å
Ca ×4; neighbours 10 O at 2.29–3.09 Å
Nb ×4; neighbours 6 O at 1.79–2.29 Å
Nb ×4; neighbours 6 O at 1.83–2.26 Å
Nb ×4; neighbours 6 O at 1.84–2.18 Å
Nb ×4; neighbours 6 O at 1.84–2.20 Å
Nb ×2; neighbours 6 O at 1.97–2.04 Å
Nb ×2; neighbours 6 O at 1.98–2.03 Å
O ×4; neighbours 1 Nb at 1.83 Å, 3 Ca at 2.36–2.52 Å
O ×4; neighbours 2 Nb at 1.99 Å, 2 Ca at 2.49–2.80 Å
O ×4; neighbours 2 Nb at 1.97–2.08 Å, 2 Ca at 2.31–2.47 Å
O ×4; neighbours 2 Nb at 2.01 Å, 2 Ca at 2.40–2.62 Å
O ×4; neighbours 1 Nb at 1.84 Å, 3 Ca at 2.40–2.44 Å
O ×4; neighbours 2 Nb at 1.96–2.11 Å, 2 Ca at 2.29–2.43 Å
O ×4; neighbours 2 Nb at 2.01 Å, 2 Ca at 2.33–2.35 Å
O ×4; neighbours 2 Nb at 1.98 Å, 3 Ca at 2.40–3.12 Å
O ×4; neighbours 2 Nb at 1.84–2.26 Å, 2 Ca at 2.52–2.93 Å
O ×4; neighbours 2 Nb at 1.97–2.20 Å, 3 Ca at 2.35–2.75 Å
O ×4; neighbours 2 Nb at 1.98–2.18 Å, 3 Ca at 2.36–2.75 Å
O ×4; neighbours 2 Nb at 2.03 Å, 3 Ca at 2.44–2.69 Å
O ×4; neighbours 1 Nb at 1.79 Å, 2 Ca at 2.30–2.41 Å
O ×4; neighbours 2 Nb at 2.04 Å, 3 Ca at 2.43–2.69 Å
O ×4; neighbours 2 Nb at 1.84–2.29 Å, 2 Ca at 2.54–2.84 Å
O ×4; neighbours 2 Nb at 1.98 Å, 2 Ca at 2.35–2.55 Å
O ×4; neighbours 1 Nb at 1.87 Å, 3 Ca at 2.40–2.46 Å
Volume 336.7 Å³ per formula unit, formation energy -3.175 eV/atom

---

### Na2S
Space group Pnma (No. 62), 12 atoms in the conventional cell
Cell: a = 7.069 Å, b = 4.280 Å, c = 8.296 Å
Na ×4; neighbours 4 S at 2.72–2.79 Å
Na ×4; neighbours 5 S at 2.85–3.23 Å
S ×4; neighbours 9 Na at 2.72–3.23 Å
Volume 62.7 Å³ per formula unit, formation energy -1.246 eV/atom

---

### MgHfZn2
Space group Fm-3m (No. 225), 16 atoms in the conventional cell
Cell: a = 6.516 Å
Hf ×4; neighbours 8 Zn at 2.82 Å, 6 Mg at 3.26 Å
Mg ×4; neighbours 8 Zn at 2.82 Å, 6 Hf at 3.26 Å
Zn ×8; neighbours 4 Mg at 2.82 Å, 4 Hf at 2.82 Å
Volume 69.2 Å³ per formula unit, formation energy -0.117 eV/atom
Same arrangement of atoms: LaHg2Tl, NaAcIn2, LaErTl2, HoTmCd2

---

### CaS2O10
Space group P6_2 (No. 171), 39 atoms in the conventional cell
Cell: a = 6.642 Å, c = 16.359 Å
Ca ×3; neighbours 6 O at 2.30–2.58 Å
S ×6; neighbours 3 O at 1.42–1.47 Å, 1 S at 2.15 Å
O ×6; neighbours 1 S at 1.42 Å
O ×6; neighbours 1 O at 1.20 Å
O ×6; neighbours 1 S at 1.47 Å, 1 Ca at 2.30 Å
O ×6; neighbours 1 S at 1.46 Å, 1 Ca at 2.30 Å
O ×6; neighbours 1 O at 1.20 Å, 1 Ca at 2.58 Å
Volume 208.4 Å³ per formula unit, formation energy -1.283 eV/atom

---

### Pr5As2ClO10
Space group C2/m (No. 12), 36 atoms in the conventional cell
Cell: a = 12.482 Å, b = 5.639 Å, c = 8.976 Å, β = 116.64 °
Pr ×2; neighbours 8 O at 2.43–2.51 Å
Pr ×4; neighbours 6 O at 2.35–2.52 Å, 1 Cl at 3.36 Å
Pr ×4; neighbours 6 O at 2.28–2.56 Å, 2 Cl at 3.37 Å
As ×4; neighbours 3 O at 1.76–1.79 Å
Cl ×2; neighbours 6 Pr at 3.36 Å
O ×8; neighbours 4 Pr at 2.28–2.43 Å
O ×4; neighbours 1 As at 1.76 Å, 2 Pr at 2.35–2.56 Å
O ×8; neighbours 1 As at 1.79 Å, 3 Pr at 2.48–2.52 Å
Volume 282.4 Å³ per formula unit, formation energy -3.155 eV/atom

---

### Tb3CrSe6
Space group Pnnm (No. 58), 40 atoms in the conventional cell
Cell: a = 13.814 Å, b = 16.632 Å, c = 3.913 Å
Tb ×4; neighbours 7 Se at 2.82–2.97 Å
Tb ×4; neighbours 8 Se at 2.89–3.02 Å
Tb ×4; neighbours 9 Se at 2.88–3.77 Å
Cr ×2; neighbours 6 Se at 2.53–2.57 Å
Cr ×2; neighbours 6 Se at 2.46–2.59 Å
Se ×4; neighbours 5 Tb at 2.85–3.12 Å
Se ×4; neighbours 1 Cr at 2.46 Å, 4 Tb at 2.82–3.77 Å
Se ×4; neighbours 5 Tb at 2.88–2.97 Å
Se ×4; neighbours 1 Cr at 2.53 Å, 4 Tb at 2.89–2.96 Å
Se ×4; neighbours 2 Cr at 2.59 Å, 3 Tb at 2.98–3.02 Å
Se ×4; neighbours 2 Cr at 2.57 Å, 3 Tb at 2.93–3.23 Å
Volume 224.8 Å³ per formula unit, formation energy -1.817 eV/atom